Crystal structures (computed, ±0.03 eV per atom)

### MgCu2O3
Space group P4/mmm (No. 123), 6 atoms in the conventional cell
Cell: a = 4.168 Å, c = 3.797 Å
Mg ×1 at 0.5000 0.5000 0.0000; neighbours 6 O at 1.90–2.08 Å
Cu ×2 at 0.5000 0.0000 0.5000; neighbours 4 O at 1.90–2.08 Å
O ×2 at 0.5000 0.0000 0.0000; neighbours 2 Cu at 1.90 Å, 2 Mg at 2.08 Å
O ×1 at 0.5000 0.5000 0.5000; neighbours 2 Mg at 1.90 Å, 4 Cu at 2.08 Å
Volume 66.0 Å³ per formula unit, formation energy -7.58 eV per formula unit

### Mg2Cu2O5
Space group Pc (No. 7), 18 atoms in the conventional cell
Cell: a = 3.859 Å, b = 11.706 Å, c = 4.219 Å, β = 91.39 °
Mg ×2 at 0.0266 0.6925 0.7234; neighbours 6 O at 1.94–2.16 Å
Mg ×2 at 0.0053 0.8616 0.2192; neighbours 5 O at 1.99–2.11 Å
Cu ×2 at 0.4975 0.3728 0.7248; neighbours 5 O at 1.87–2.34 Å
Cu ×2 at 0.5084 0.0923 0.2191; neighbours 5 O at 1.98–2.20 Å
O ×2 at 0.5306 0.3262 0.1490; neighbours 1 O at 1.50 Å, 1 Cu at 1.87 Å, 2 Mg at 1.94–1.99 Å
O ×2 at 0.5064 0.0954 0.7187; neighbours 2 Mg at 1.99 Å, 3 Cu at 2.11–2.20 Å
O ×2 at 0.4164 0.5680 0.8161; neighbours 1 O at 1.50 Å, 2 Cu at 1.88–2.34 Å, 1 Mg at 2.12 Å
O ×2 at 0.0087 0.8679 0.7186; neighbours 2 Cu at 1.98 Å, 3 Mg at 2.05–2.11 Å
O ×2 at 0.9997 0.6851 0.2109; neighbours 2 Cu at 2.04–2.06 Å, 3 Mg at 2.06–2.16 Å
Volume 95.3 Å³ per formula unit, formation energy -13.81 eV per formula unit

### MgCu4O8
Space group F-43m (No. 216), 52 atoms in the conventional cell
Cell: a = 8.228 Å
Mg ×4 at 0.2500 0.7500 0.2500; neighbours 4 O at 1.96 Å
Cu ×16 at 0.1254 0.3746 0.1254; neighbours 6 O at 1.94–1.96 Å
O ×16 at 0.3603 0.3603 0.1397; neighbours 3 Cu at 1.94 Å
O ×16 at 0.8874 0.8874 0.6126; neighbours 1 Mg at 1.96 Å, 3 Cu at 1.96 Å
Volume 139.3 Å³ per formula unit, formation energy -8.39 eV per formula unit

### Mg2Cu9O13
Space group P1 (No. 1), 24 atoms in the conventional cell
Cell: a = 3.089 Å, b = 5.241 Å, c = 15.202 Å, α = 80.72 °, β = 85.22 °, γ = 73.55 °
Mg ×1 at 0.9141 0.4900 0.7840; neighbours 5 O at 1.99–2.16 Å
Mg ×1 at 0.1879 0.5112 0.2082; neighbours 6 O at 2.04–2.31 Å
Cu ×1 at 0.9380 0.0316 0.5049; neighbours 5 O at 1.85–2.47 Å
Cu ×1 at 0.4078 0.2746 0.9562; neighbours 5 O at 1.93–2.39 Å
Cu ×1 at 0.6878 0.6713 0.0384; neighbours 5 O at 1.90–2.43 Å
Cu ×1 at 0.6177 0.5536 0.5831; neighbours 4 O at 1.82–1.86 Å
Cu ×1 at 0.2515 0.5052 0.4241; neighbours 4 O at 1.81–1.89 Å
Cu ×1 at 0.1314 0.8711 0.8800; neighbours 5 O at 1.83–2.46 Å
Cu ×1 at 0.9520 0.0819 0.1196; neighbours 6 O at 1.96–2.40 Å
Cu ×1 at 0.5240 0.0395 0.7082; neighbours 5 O at 1.90–2.28 Å
Cu ×1 at 0.4526 0.9709 0.2922; neighbours 6 O at 1.97–2.45 Å
O ×1 at 0.9335 0.9801 0.9907; neighbours 5 Cu at 1.86–2.39 Å
O ×1 at 0.2962 0.7506 0.7726; neighbours 2 Cu at 1.83–1.94 Å, 2 Mg at 2.01 Å
O ×1 at 0.8388 0.2159 0.2348; neighbours 3 Cu at 1.96–2.13 Å, 2 Mg at 2.10–2.18 Å
O ×1 at 0.9058 0.5783 0.9185; neighbours 3 Cu at 1.85–1.98 Å, 1 Mg at 2.16 Å
O ×1 at 0.4297 0.3730 0.0744; neighbours 5 Cu at 1.93–2.43 Å, 1 Mg at 2.27 Å
O ×1 at 0.3739 0.1569 0.8392; neighbours 4 Cu at 1.86–2.46 Å, 1 Mg at 2.02 Å
O ×1 at 0.5164 0.7878 0.1516; neighbours 4 Cu at 1.90–2.45 Å, 2 Mg at 2.04–2.31 Å
O ×1 at 0.8184 0.3176 0.6825; neighbours 3 Cu at 1.82–2.28 Å, 1 Mg at 1.99 Å
O ×1 at 0.0781 0.7165 0.3182; neighbours 3 Cu at 1.83–2.04 Å, 1 Mg at 2.09 Å
O ×1 at 0.8316 0.8215 0.6128; neighbours 3 Cu at 1.84–2.00 Å
O ×1 at 0.0403 0.2366 0.3987; neighbours 3 Cu at 1.81–2.36 Å
O ×1 at 0.4380 0.3007 0.5328; neighbours 4 Cu at 1.85–2.47 Å
O ×1 at 0.4345 0.7637 0.4745; neighbours 3 Cu at 1.85–1.89 Å
Volume 232.8 Å³ per formula unit, formation energy -24.69 eV per formula unit

### MgCu2O4
Space group I4_1/amd (No. 141), 28 atoms in the conventional cell, origin choice 2
Cell: a = 5.404 Å, c = 10.623 Å
Mg ×4 at 0.5000 0.7500 0.8750; neighbours 4 O at 1.98 Å
Cu ×8 at 0.7500 0.7500 0.2500; neighbours 4 O at 1.83 Å
O ×16 at 0.5000 0.5227 0.2490; neighbours 2 Cu at 1.83 Å, 1 Mg at 1.98 Å
Volume 77.5 Å³ per formula unit, formation energy -8.90 eV per formula unit

### MgCuO2
Space group P-1 (No. 2), 16 atoms in the conventional cell
Cell: a = 2.843 Å, b = 8.252 Å, c = 8.269 Å, α = 92.12 °, β = 99.85 °, γ = 99.90 °
Mg ×2 at 0.9233 0.5720 0.2768; neighbours 5 O at 1.96–2.06 Å
Mg ×2 at 0.2889 0.2079 0.3700; neighbours 4 O at 1.93–1.95 Å
Cu ×2 at 0.3152 0.6838 0.9464; neighbours 4 O at 1.87–2.07 Å
Cu ×2 at 0.1013 0.8849 0.3173; neighbours 5 O at 1.96–2.19 Å
O ×2 at 0.0941 0.2819 0.9056; neighbours 3 Cu at 1.87–2.19 Å, 1 Mg at 1.96 Å
O ×2 at 0.3146 0.9487 0.6810; neighbours 2 Mg at 1.93 Å, 2 Cu at 1.96 Å
O ×2 at 0.6916 0.6088 0.7728; neighbours 3 Mg at 1.95–2.06 Å, 2 Cu at 2.07 Å
O ×2 at 0.5563 0.7184 0.3968; neighbours 3 Mg at 1.95–2.06 Å, 2 Cu at 2.09 Å
Volume 47.0 Å³ per formula unit, formation energy -6.89 eV per formula unit

### MgCu2O4
Space group C2/m (No. 12), 28 atoms in the conventional cell
Cell: a = 14.942 Å, b = 2.793 Å, c = 8.043 Å, β = 116.61 °
Mg ×4 at 0.8468 0.5000 0.8320; neighbours 5 O at 2.00–2.03 Å
Cu ×4 at 0.5921 0.0000 0.7927; neighbours 5 O at 1.83–2.31 Å
Cu ×4 at 0.6588 0.5000 0.4890; neighbours 6 O at 1.93–2.03 Å
O ×4 at 0.9106 0.0000 0.3569; neighbours 3 Cu at 1.83–1.94 Å
O ×4 at 0.9202 0.5000 0.6768; neighbours 3 Cu at 1.93–2.31 Å, 1 Mg at 2.00 Å
O ×4 at 0.6131 0.5000 0.9657; neighbours 2 Cu at 1.90 Å, 2 Mg at 2.02 Å
O ×4 at 0.7578 0.0000 0.6506; neighbours 3 Cu at 2.02 Å, 2 Mg at 2.03 Å
Volume 75.0 Å³ per formula unit, formation energy -7.57 eV per formula unit

### MgCu2O2
Space group C2 (No. 5), 10 atoms in the conventional cell
Cell: a = 4.173 Å, b = 4.207 Å, c = 6.862 Å, β = 107.50 °
Mg ×2 at 0.5000 0.3082 0.5000; neighbours 4 O at 2.07–2.14 Å
Cu ×4 at 0.3893 0.8743 0.1859; neighbours 3 O at 1.86–2.09 Å
O ×2 at 0.5000 0.7993 0.5000; neighbours 4 Mg at 2.07–2.14 Å, 2 Cu at 2.09 Å
O ×2 at 0.5000 0.1434 0.0000; neighbours 4 Cu at 1.86–1.99 Å
Volume 57.4 Å³ per formula unit, formation energy -5.44 eV per formula unit